# Relaxed crystal structures (computed, from a machine-learned potential, ±3 kJ/mol per atom)

### SrOsO3
Space group Pnma (No. 62), 20 atoms in the conventional cell
Cell: a = 5.543 Å, b = 7.861 Å, c = 5.578 Å
Sr ×4 at 0.4735 0.7500 0.0039; neighbours 12 O at 2.47–3.23 Å
Os ×4 at 0.0000 0.0000 0.0000; neighbours 6 O at 2.00 Å
O ×4 at 0.0053 0.7500 0.9382; neighbours 2 Os at 2.00 Å, 4 Sr at 2.47–3.12 Å
O ×8 at 0.7170 0.9680 0.2172; neighbours 2 Os at 2.00 Å, 4 Sr at 2.48–3.23 Å
Volume 60.8 Å³ per formula unit, formation energy -928 kJ/mol

### SrOsO3
Space group Pm-3m (No. 221), 5 atoms in the conventional cell
Cell: a = 3.941 Å
Sr ×1 at 0.0000 0.0000 0.0000; neighbours 12 O at 2.79 Å
Os ×1 at 0.5000 0.5000 0.5000; neighbours 6 O at 1.97 Å
O ×3 at 0.5000 0.5000 0.0000; neighbours 2 Os at 1.97 Å, 4 Sr at 2.79 Å
Volume 61.2 Å³ per formula unit, formation energy -913 kJ/mol

### Sr2YOsO6
Space group P2_1/c (No. 14), 20 atoms in the conventional cell
Cell: a = 5.754 Å, b = 5.797 Å, c = 9.954 Å, β = 125.00 °
Sr ×4 at 0.7582 0.0343 0.2506; neighbours 10 O at 2.52–3.27 Å
Y ×2 at 0.5000 0.5000 0.0000; neighbours 6 O at 2.21 Å
Os ×2 at 0.0000 0.0000 0.0000; neighbours 6 O at 1.96 Å
O ×4 at 0.6924 0.4815 0.2658; neighbours 1 Os at 1.96 Å, 1 Y at 2.21 Å, 4 Sr at 2.52–3.27 Å
O ×4 at 0.2324 0.1995 0.9621; neighbours 1 Os at 1.96 Å, 1 Y at 2.21 Å, 3 Sr at 2.54–2.89 Å
O ×4 at 0.1567 0.7283 0.9602; neighbours 1 Os at 1.97 Å, 1 Y at 2.22 Å, 3 Sr at 2.54–2.86 Å
Volume 136.0 Å³ per formula unit, formation energy -2675 kJ/mol

### YOsO3
Space group R3 (No. 146), 15 atoms in the conventional cell
Cell: a = 5.206 Å, c = 7.885 Å
Y ×3 at 0.3333 0.6667 0.5794; neighbours 9 O at 2.31–3.20 Å
Os ×3 at 0.3333 0.6667 0.1821; neighbours 6 O at 2.05 Å
O ×9 at 0.5962 0.5847 0.0239; neighbours 2 Os at 2.05 Å, 3 Y at 2.31–3.20 Å
Volume 61.7 Å³ per formula unit, formation energy -946 kJ/mol